# Na2S polymorphs (calculated, ±0.5 kcal/mol)

A) Fm-3m, 68.4 Å³ per formula unit, relative energy 0.0 kcal/mol; a = 6.493 Å
   Na (0.250, 0.750, 0.250): 4 S at 2.81 Å
   S (0.000, 0.500, 0.000): 8 Na at 2.81 Å

B) Pnma, 62.7 Å³ per formula unit, relative energy 2.6 kcal/mol; a = 7.069 Å, b = 4.280 Å, c = 8.296 Å
   Na (0.146, 0.250, 0.927): 4 S at 2.72–2.79 Å
   Na (0.478, 0.750, 0.832): 5 S at 2.85–3.23 Å
   S (0.754, 0.250, 0.887): 9 Na at 2.72–3.23 Å

C) P6_3/mmc, 59.7 Å³ per formula unit, relative energy 7.0 kcal/mol; a = 4.606 Å, c = 6.503 Å
   Na (0.333, 0.667, 0.750): 5 S at 2.66–3.25 Å
   Na (0.000, 0.000, 0.500): 6 S at 3.12 Å
   S (0.333, 0.667, 0.250): 11 Na at 2.66–3.25 Å

* * *

# Na2SO3 polymorphs (±0.9 kcal/mol)

a) P-3, 77.0 Å³ per formula unit, relative energy 0.0 kcal/mol; a = 5.428 Å, c = 6.037 Å
   Na (0.333, 0.667, 0.660): 6 O at 2.38–2.76 Å
   Na (0.000, 0.000, 0.500): 6 O at 2.31 Å
   Na (0.000, 0.000, 0.000): 6 O at 2.44 Å
   S (0.333, 0.667, 0.164): 3 O at 1.52 Å
   O (0.739, 0.120, 0.734): 1 S at 1.52 Å, 4 Na at 2.31–2.76 Å
b) P321, 77.8 Å³ per formula unit, relative energy 1.4 kcal/mol; a = 5.420 Å, c = 6.118 Å
   Na (0.333, 0.667, 0.165): 6 O at 2.45–2.82 Å
   Na (0.000, 0.000, 0.500): 6 O at 2.42 Å
   Na (0.000, 0.000, 0.000): 6 O at 2.31 Å
   S (0.333, 0.667, 0.664): 3 O at 1.52 Å
   O (0.131, 0.754, 0.764): 1 S at 1.52 Å, 4 Na at 2.31–2.82 Å

* * *

# Na2SO4 polymorphs (±5 kJ/mol)

A) Cmcm, 85.3 Å³ per formula unit, relative energy 3.0 kJ/mol
   Na: 6 O at 2.31–2.79 Å
   S: 4 O at 1.46–1.48 Å
   O: 1 S at 1.46–1.48 Å, 2 to 4 Na at 2.31–2.79 Å

B) P1, 99.4 Å³ per formula unit, relative energy 256.9 kJ/mol
   Na: 4 to 7 O at 2.15–2.94 Å
   S: 4 O at 1.43–1.65 Å
   O: 0 to 2 S at 1.43–1.65 Å, 2 to 5 Na at 2.15–2.94 Å

C) Ama2, 85.3 Å³ per formula unit, relative energy 3.0 kJ/mol
   Na: 6 O at 2.31–2.80 Å
   S: 4 O at 1.47–1.48 Å
   O: 1 S at 1.47–1.48 Å, 2 to 4 Na at 2.31–2.80 Å

D) Fddd, 86.3 Å³ per formula unit, relative energy 0.0 kJ/mol
   Na: 6 O at 2.31–2.49 Å
   S: 4 O at 1.48 Å
   O: 1 S at 1.48 Å, 3 Na at 2.31–2.49 Å

E) Pnma, 85.3 Å³ per formula unit, relative energy 4.4 kJ/mol
   Na: 6 to 8 O at 2.28–2.95 Å
   S: 4 O at 1.47 Å
   O: 1 S at 1.47 Å, 3 to 4 Na at 2.28–2.95 Å

* * *

# Na2SO9 polymorphs (±7 meV/atom)

A) P1, 181.2 Å³ per formula unit, relative energy 0 meV/atom; a = 6.786 Å, b = 8.810 Å, c = 12.386 Å, α = 90.4 °, β = 100.9 °, γ = 94.3 °
   Na: 6 to 8 O at 2.26–2.96 Å
   S: 2 to 4 O at 1.41–1.77 Å
   O: 0 to 2 S at 1.41–1.77 Å, 0 to 3 Na at 2.26–2.96 Å, 0 to 1 O at 1.20–1.35 Å

B) P1, 196.0 Å³ per formula unit, relative energy 5 meV/atom; a = 7.664 Å, b = 8.938 Å, c = 11.601 Å, α = 89.0 °, β = 82.1 °, γ = 84.8 °
   Na: 5 to 7 O at 2.23–2.89 Å
   S: 3 to 4 O at 1.46–1.72 Å
   O: 0 to 2 S at 1.46–1.72 Å, 0 to 3 Na at 2.23–2.89 Å, 0 to 1 O at 1.20–1.35 Å